Crystal structures (calculated, ±0.03 eV per atom)

KNdZrNbO6
Space group F-43m (No. 216), 40 atoms in the conventional cell
Cell: a = 8.103 Å
K ×4 at 0.2500 0.7500 0.7500; neighbours 12 O at 2.87 Å
Nd ×4 at 0.2500 0.2500 0.7500; neighbours 12 O at 2.87 Å
Zr ×4 at 0.5000 0.0000 0.0000; neighbours 6 O at 2.07 Å
Nb ×4 at 0.0000 0.5000 0.5000; neighbours 6 O at 1.98 Å
O ×24 at 0.2446 0.0000 0.0000; neighbours 1 Nb at 1.98 Å, 1 Zr at 2.07 Å, 2 K at 2.87 Å, 2 Nd at 2.87 Å
Volume 133.0 Å³ per formula unit, formation energy −31.17 eV per formula unit

---

KNbO3
Space group Amm2 (No. 38), 10 atoms in the conventional cell
Cell: a = 3.944 Å, b = 5.693 Å, c = 5.723 Å
K ×2 at 0.0000 0.0000 0.5114; neighbours 12 O at 2.72–3.00 Å
Nb ×2 at 0.5000 0.0000 0.9955; neighbours 6 O at 1.86–2.19 Å
O ×4 at 0.5000 0.7465 0.2823; neighbours 2 Nb at 1.86–2.19 Å, 4 K at 2.77–2.87 Å
O ×2 at 0.0000 0.0000 0.0364; neighbours 2 Nb at 1.99 Å, 4 K at 2.72–3.00 Å
Volume 64.2 Å³ per formula unit, formation energy −13.81 eV per formula unit

---

K3Nb7O19
Space group P-1 (No. 2), 116 atoms in the conventional cell
Cell: a = 6.466 Å, b = 14.068 Å, c = 18.999 Å, α = 80.45 °, β = 87.54 °, γ = 84.21 °
K ×2 at 0.4084 0.1365 0.7391; neighbours 10 O at 2.78–3.37 Å
K ×2 at 0.1275 0.7107 0.9560; neighbours 11 O at 2.70–3.34 Å
K ×2 at 0.1428 0.4025 0.3365; neighbours 11 O at 2.65–3.26 Å
K ×2 at 0.1614 0.2480 0.5295; neighbours 10 O at 2.65–3.44 Å
K ×2 at 0.6456 0.4027 0.8388; neighbours 11 O at 2.66–3.28 Å
K ×2 at 0.9090 0.1360 0.2385; neighbours 10 O at 2.77–3.34 Å
Nb ×2 at 0.2587 0.6066 0.7982; neighbours 6 O at 1.84–2.18 Å
Nb ×2 at 0.3381 0.3097 0.1752; neighbours 6 O at 1.84–2.16 Å
Nb ×2 at 0.2692 0.9182 0.4080; neighbours 6 O at 1.79–2.29 Å
Nb ×2 at 0.2356 0.0806 0.0919; neighbours 6 O at 1.80–2.28 Å
Nb ×2 at 0.7889 0.4633 0.4914; neighbours 6 O at 1.86–2.11 Å
Nb ×2 at 0.2929 0.4611 0.9907; neighbours 6 O at 1.89–2.08 Å
Nb ×2 at 0.3041 0.9924 0.5615; neighbours 6 O at 1.81–2.25 Å
Nb ×2 at 0.7964 0.1516 0.8615; neighbours 6 O at 1.84–2.23 Å
Nb ×2 at 0.2202 0.2422 0.8951; neighbours 6 O at 1.82–2.25 Å
Nb ×2 at 0.7166 0.2439 0.3964; neighbours 6 O at 1.82–2.28 Å
Nb ×2 at 0.2390 0.3904 0.6994; neighbours 6 O at 1.85–2.18 Å
Nb ×2 at 0.7040 0.8485 0.6395; neighbours 6 O at 1.83–2.23 Å
Nb ×2 at 0.8046 0.9944 0.0614; neighbours 6 O at 1.81–2.26 Å
Nb ×2 at 0.1714 0.6881 0.3231; neighbours 6 O at 1.83–2.17 Å
O ×2 at 0.7890 0.5303 0.3886; neighbours 2 Nb at 1.85–2.02 Å, 1 K at 3.00 Å
O ×2 at 0.1468 0.9540 0.0424; neighbours 4 Nb at 2.01–2.28 Å
O ×2 at 0.8008 0.2185 0.7697; neighbours 2 Nb at 1.84–2.03 Å, 2 K at 3.01–3.15 Å
O ×2 at 0.2873 0.5328 0.8892; neighbours 2 Nb at 1.87–2.02 Å, 2 K at 3.03–3.06 Å
O ×2 at 0.0826 0.7530 0.0923; neighbours 2 Nb at 1.96 Å, 2 K at 2.75–2.84 Å
O ×2 at 0.9242 0.0950 0.0960; neighbours 2 Nb at 1.90–2.00 Å, 2 K at 2.74–2.86 Å
O ×2 at 0.2711 0.6954 0.6957; neighbours 2 Nb at 1.82–2.14 Å, 2 K at 2.97–3.26 Å
O ×2 at 0.7450 0.8145 0.8667; neighbours 2 Nb at 1.80–2.16 Å, 2 K at 2.99–3.15 Å
O ×2 at 0.7677 0.6963 0.1966; neighbours 2 Nb at 1.82–2.14 Å, 2 K at 2.94–3.28 Å
O ×2 at 0.9865 0.6574 0.8059; neighbours 2 Nb at 1.84–2.13 Å, 3 K at 3.02–3.25 Å
O ×2 at 0.2606 0.0254 0.3313; neighbours 2 Nb at 1.91–1.98 Å, 2 K at 3.07–3.37 Å
O ×2 at 0.1237 0.2768 0.6677; neighbours 2 Nb at 1.93–2.02 Å, 2 K at 2.72–2.78 Å
O ×2 at 0.2903 0.3763 0.0801; neighbours 2 Nb at 1.91 Å, 1 K at 3.22 Å
O ×2 at 0.5222 0.1843 0.8852; neighbours 2 Nb at 1.84–2.05 Å, 2 K at 3.10–3.22 Å
O ×2 at 0.7539 0.5011 0.2496; neighbours 2 Nb at 1.90–1.94 Å, 2 K at 3.14–3.20 Å
O ×2 at 0.8890 0.5660 0.5255; neighbours 2 Nb at 1.86–2.10 Å, 2 K at 2.65–2.73 Å
O ×2 at 0.7643 0.0256 0.8309; neighbours 2 Nb at 1.91–1.99 Å, 2 K at 3.08–3.34 Å
O ×2 at 0.0364 0.0404 0.5730; neighbours 2 Nb at 1.81–2.04 Å, 1 K at 3.08 Å
O ×2 at 0.7796 0.3373 0.4458; neighbours 2 Nb at 1.82–2.11 Å, 2 K at 3.04–3.17 Å
O ×2 at 0.4657 0.9625 0.9257; neighbours 2 Nb at 1.81–2.00 Å
O ×2 at 0.4043 0.4104 0.2179; neighbours 2 Nb at 1.84–2.18 Å, 2 K at 2.66–2.75 Å
O ×2 at 0.6463 0.9534 0.5421; neighbours 4 Nb at 2.01–2.29 Å, 1 K at 3.44 Å
O ×2 at 0.5841 0.7531 0.5915; neighbours 2 Nb at 1.95–1.98 Å, 2 K at 2.77–2.87 Å
O ×2 at 0.7737 0.8732 0.0127; neighbours 3 Nb at 1.99–2.18 Å, 1 K at 3.34 Å
O ×2 at 0.8033 0.3754 0.5798; neighbours 2 Nb at 1.91 Å, 1 K at 3.00 Å
O ×2 at 0.2296 0.8156 0.3673; neighbours 2 Nb at 1.79–2.17 Å, 2 K at 3.08–3.24 Å
O ×1 at 0.0000 0.5000 0.0000; neighbours 2 Nb at 1.93 Å, 2 K at 3.13 Å
O ×2 at 0.6370 0.1074 0.3582; neighbours 3 Nb at 1.92–2.28 Å, 1 K at 2.81 Å
O ×2 at 0.9761 0.8143 0.6134; neighbours 2 Nb at 1.85–2.08 Å, 3 K at 3.15–3.20 Å
O ×2 at 0.0968 0.5887 0.2816; neighbours 2 Nb at 1.83–2.18 Å, 2 K at 2.65–2.76 Å
O ×2 at 0.3900 0.5668 0.0245; neighbours 2 Nb at 1.89–2.06 Å, 2 K at 2.70 Å
O ×2 at 0.2646 0.3384 0.9454; neighbours 2 Nb at 1.83–2.08 Å, 2 K at 3.15–3.23 Å
O ×2 at 0.1374 0.1069 0.8585; neighbours 3 Nb at 1.93–2.25 Å, 1 K at 2.81 Å
O ×2 at 0.6989 0.7816 0.7305; neighbours 2 Nb at 1.83–2.05 Å, 2 K at 3.01–3.13 Å
O ×2 at 0.5163 0.3433 0.6940; neighbours 2 Nb at 1.85–2.05 Å, 2 K at 3.04–3.17 Å
O ×2 at 0.5759 0.9049 0.4041; neighbours 2 Nb at 1.92–1.97 Å, 2 K at 2.77–2.87 Å
O ×2 at 0.3743 0.7242 0.8336; neighbours 2 Nb at 1.88–2.10 Å, 2 K at 2.75–2.77 Å
O ×2 at 0.2693 0.8734 0.5132; neighbours 3 Nb at 1.99–2.17 Å
O ×1 at 0.5000 0.5000 0.5000; neighbours 2 Nb at 1.90 Å
Volume 423.8 Å³ per formula unit, formation energy −81.16 eV per formula unit

---

K6Nb11O30
Space group P1 (No. 1), 94 atoms in the conventional cell
Cell: a = 7.962 Å, b = 12.552 Å, c = 12.573 Å, α = 90.01 °, β = 90.06 °, γ = 90.02 °
K: neighbours 12 to 15 O at 2.70–3.48 Å
Nb: neighbours 6 to 7 O at 1.81–2.19 Å
O: neighbours 2 to 3 Nb at 1.81–2.19 Å, 2 to 4 K at 2.70–3.48 Å
Volume 628.2 Å³ per formula unit, formation energy −130.71 eV per formula unit

---

Crystal structure (±3 kJ/mol per atom)

### KNb3O8
Space group Cmcm (No. 63), 48 atoms in the conventional cell
Cell: a = 3.798 Å, b = 21.113 Å, c = 8.874 Å
K ×4; neighbours 6 O at 2.74–2.83 Å
Nb ×4; neighbours 6 O at 1.80–2.27 Å
Nb ×8; neighbours 6 O at 1.74–2.41 Å
O ×4; neighbours 2 Nb at 1.96 Å, 2 K at 2.83 Å
O ×4; neighbours 4 Nb at 1.99–2.41 Å
O ×8; neighbours 2 Nb at 1.80–2.06 Å
O ×8; neighbours 3 Nb at 1.99–2.27 Å
O ×8; neighbours 1 Nb at 1.74 Å, 2 K at 2.74 Å
Volume 177.9 Å³ per formula unit, formation energy -3257 kJ/mol